Crystal structures (calculated, machine-learned potential, ±1.2 kcal/mol per atom)

K4MgTi2O6
Space group Cm (No. 8), 26 atoms in the conventional cell
Cell: a = 7.986 Å, b = 10.685 Å, c = 5.656 Å, β = 106.39 °
K ×4 at 0.6057 0.8281 0.7646; neighbours 5 O at 2.64–3.19 Å
K ×4 at 0.2541 0.2359 0.3131; neighbours 4 O at 2.58–3.04 Å
Mg ×2 at 0.4940 0.0000 0.1783; neighbours 2 O at 1.97–1.99 Å
Ti ×2 at 0.9571 0.0000 0.1924; neighbours 5 O at 1.79–1.97 Å
Ti ×2 at 0.0892 0.0000 0.7463; neighbours 5 O at 1.79–1.98 Å
O ×2 at 0.7231 0.0000 0.1053; neighbours 1 Ti at 1.79 Å, 1 Mg at 1.99 Å, 4 K at 2.64–3.04 Å
O ×2 at 0.3223 0.0000 0.8507; neighbours 1 Ti at 1.79 Å, 1 Mg at 1.97 Å, 2 K at 3.06 Å
O ×4 at 0.5261 0.6173 0.4727; neighbours 2 Ti at 1.94–1.97 Å, 3 K at 2.58–2.76 Å
O ×4 at 0.5140 0.3818 0.9667; neighbours 2 Ti at 1.94–1.98 Å, 3 K at 2.64–3.19 Å
Volume 231.5 Å³ per formula unit, formation energy -690 kcal/mol

---

CuNi4O5
Space group P-1 (No. 2), 20 atoms in the conventional cell
Cell: a = 2.976 Å, b = 5.077 Å, c = 12.151 Å, α = 95.13 °, β = 94.69 °, γ = 91.59 °
Cu ×2 at 0.8916 0.3029 0.7995; neighbours 6 O at 2.00–2.34 Å
Ni ×2 at 0.2242 0.3948 0.4009; neighbours 6 O at 2.01–2.10 Å
Ni ×2 at 0.7092 0.8937 0.3999; neighbours 6 O at 2.06–2.14 Å
Ni ×2 at 0.6090 0.1971 0.2002; neighbours 6 O at 2.05–2.17 Å
Ni ×1 at 0.5000 0.5000 0.0000; neighbours 6 O at 2.05–2.17 Å
Ni ×1 at 0.0000 0.0000 0.0000; neighbours 6 O at 2.00–2.12 Å
O ×2 at 0.7486 0.2469 0.4993; neighbours 6 Ni at 2.06–2.12 Å
O ×2 at 0.7188 0.5359 0.3055; neighbours 2 Cu at 2.00–2.34 Å, 4 Ni at 2.01–2.10 Å
O ×2 at 0.1631 0.0376 0.2983; neighbours 1 Cu at 2.00 Å, 5 Ni at 2.05–2.17 Å
O ×2 at 0.0560 0.3577 0.1026; neighbours 1 Cu at 2.00 Å, 5 Ni at 2.05–2.17 Å
O ×2 at 0.5020 0.1442 0.9047; neighbours 2 Cu at 2.00–2.34 Å, 4 Ni at 2.00–2.12 Å
Volume 91.1 Å³ per formula unit, formation energy -259 kcal/mol

---

NaMo6O17
Space group P2_1/m (No. 11), 48 atoms in the conventional cell
Cell: a = 9.532 Å, b = 5.523 Å, c = 13.096 Å, β = 90.65 °
Na ×2 at 0.0738 0.7500 0.5997; neighbours 7 O at 2.24–2.68 Å
Mo ×2 at 0.6936 0.7500 0.4944; neighbours 4 O at 1.71–1.78 Å
Mo ×2 at 0.4227 0.7500 0.1605; neighbours 6 O at 1.84–2.07 Å
Mo ×2 at 0.7350 0.7500 0.9932; neighbours 6 O at 1.88–2.00 Å
Mo ×2 at 0.0783 0.7500 0.2988; neighbours 4 O at 1.72–1.78 Å
Mo ×2 at 0.0843 0.7500 0.8607; neighbours 6 O at 1.77–2.10 Å
Mo ×2 at 0.4029 0.7500 0.6847; neighbours 6 O at 1.76–2.16 Å
O ×2 at 0.5283 0.7500 0.5560; neighbours 2 Mo at 1.78–2.08 Å
O ×2 at 0.5826 0.7500 0.0830; neighbours 2 Mo at 1.84–1.88 Å
O ×2 at 0.2511 0.7500 0.7598; neighbours 2 Mo at 1.76–2.08 Å, 1 Na at 2.68 Å
O ×2 at 0.0574 0.7500 0.4290; neighbours 1 Mo at 1.72 Å, 1 Na at 2.24 Å
O ×4 at 0.0104 0.9901 0.7484; neighbours 2 Mo at 1.77–2.10 Å, 1 Na at 2.44 Å
O ×4 at 0.2878 0.9894 0.5845; neighbours 2 Mo at 1.78–2.16 Å, 1 Na at 2.44 Å
O ×2 at 0.9144 0.7500 0.9148; neighbours 2 Mo at 1.77–2.00 Å
O ×4 at 0.6574 0.0008 0.9128; neighbours 2 Mo at 1.84–1.89 Å
O ×4 at 0.1664 0.9953 0.9259; neighbours 2 Mo at 1.78–1.99 Å
O ×2 at 0.8240 0.7500 0.5855; neighbours 1 Mo at 1.71 Å, 1 Na at 2.39 Å
O ×4 at 0.4932 0.9957 0.7411; neighbours 2 Mo at 1.76–2.06 Å
O ×2 at 0.2571 0.7500 0.2621; neighbours 2 Mo at 1.78–2.07 Å
Volume 344.7 Å³ per formula unit, formation energy -1110 kcal/mol

---

Ho3Si
Space group P6_3/mmc (No. 194), 8 atoms in the conventional cell
Cell: a = 6.522 Å, c = 5.149 Å
Ho ×6 at 0.1744 0.3488 0.2500; neighbours 14 Ho at 3.11–4.71 Å, 4 Si at 3.14–3.26 Å
Si ×2 at 0.3333 0.6667 0.7500; neighbours 12 Ho at 3.14–3.26 Å
Volume 94.8 Å³ per formula unit, formation energy -27 kcal/mol
Same arrangement of atoms: Ce3Ga

---

CaMg6Ga
Space group Amm2 (No. 38), 16 atoms in the conventional cell
Cell: a = 5.036 Å, b = 6.498 Å, c = 11.527 Å
Ca ×2 at 0.0000 0.0000 0.1803; neighbours 2 Ga at 3.11 Å, 10 Mg at 3.23–3.39 Å
Mg ×4 at 0.0000 0.7512 0.4224; neighbours 8 Mg at 3.07–3.41 Å, 2 Ga at 3.15 Å, 2 Ca at 3.23–3.39 Å
Mg ×2 at 0.0000 0.5000 0.1627; neighbours 10 Mg at 3.13–3.41 Å, 2 Ca at 3.26 Å
Mg ×4 at 0.5000 0.2578 0.0744; neighbours 8 Mg at 3.07–3.35 Å, 1 Ga at 3.14 Å, 2 Ca at 3.26 Å
Mg ×2 at 0.5000 0.5000 0.3245; neighbours 10 Mg at 3.13–3.33 Å, 2 Ga at 3.25 Å
Ga ×2 at 0.5000 0.0000 0.3382; neighbours 2 Ca at 3.11 Å, 8 Mg at 3.14–3.25 Å
Volume 188.6 Å³ per formula unit, formation energy -5 kcal/mol

---

Co16TlSb48
Space group C2/m (No. 12), 130 atoms in the conventional cell
Cell: a = 12.760 Å, b = 9.026 Å, c = 25.522 Å, β = 90.00 °
Tl ×2 at 0.5000 0.5000 0.0000; neighbours 12 Sb at 3.36–3.41 Å
Co ×8 at 0.4998 0.2506 0.8745; neighbours 6 Sb at 2.52–2.53 Å
Co ×8 at 0.5000 0.7500 0.6247; neighbours 6 Sb at 2.51 Å
Co ×8 at 0.7501 0.2499 0.7494; neighbours 6 Sb at 2.51–2.52 Å
Co ×4 at 0.2500 0.2500 0.5000; neighbours 6 Sb at 2.52 Å
Co ×4 at 0.2500 0.2500 0.0000; neighbours 6 Sb at 2.53 Å
Sb ×8 at 0.6655 0.1582 0.8320; neighbours 2 Co at 2.51 Å, 2 Sb at 2.86–2.97 Å
Sb ×8 at 0.1671 0.1582 0.5833; neighbours 2 Co at 2.52 Å, 2 Sb at 2.86–2.98 Å
Sb ×8 at 0.6675 0.1583 0.3344; neighbours 2 Co at 2.52 Å, 2 Sb at 2.86–2.98 Å
Sb ×8 at 0.1704 0.1594 0.0855; neighbours 2 Co at 2.53 Å, 2 Sb at 2.88–2.97 Å, 1 Tl at 3.40 Å
Sb ×8 at 0.5793 0.1637 0.9599; neighbours 2 Co at 2.53 Å, 2 Sb at 2.88–2.95 Å, 1 Tl at 3.36 Å
Sb ×8 at 0.5792 0.6652 0.7098; neighbours 2 Co at 2.51 Å, 2 Sb at 2.86–2.98 Å
Sb ×8 at 0.5792 0.1651 0.4606; neighbours 2 Co at 2.52 Å, 2 Sb at 2.85–2.98 Å
Sb ×8 at 0.5792 0.6646 0.2112; neighbours 2 Co at 2.52 Å, 2 Sb at 2.86–2.97 Å
Sb ×4 at 0.2558 0.0000 0.7923; neighbours 2 Co at 2.51 Å, 2 Sb at 2.85–2.97 Å
Sb ×4 at 0.7534 0.0000 0.5440; neighbours 2 Co at 2.52 Å, 2 Sb at 2.85–2.98 Å
Sb ×4 at 0.2530 0.0000 0.2951; neighbours 2 Co at 2.52 Å, 2 Sb at 2.85–2.97 Å
Sb ×4 at 0.7500 0.0000 0.0454; neighbours 2 Co at 2.54 Å, 2 Sb at 2.88–2.97 Å, 1 Tl at 3.39 Å
Sb ×4 at 0.4134 0.0000 0.8717; neighbours 2 Co at 2.52 Å, 2 Sb at 2.85–2.97 Å
Sb ×4 at 0.9121 0.0000 0.6227; neighbours 2 Co at 2.52 Å, 2 Sb at 2.85–2.97 Å
Sb ×4 at 0.4119 0.0000 0.3737; neighbours 2 Co at 2.52 Å, 2 Sb at 2.85–2.98 Å
Sb ×4 at 0.9092 0.0000 0.1256; neighbours 2 Co at 2.53 Å, 2 Sb at 2.88–2.97 Å, 1 Tl at 3.41 Å
Volume 1469.7 Å³ per formula unit, formation energy -333 kcal/mol